## Relaxed crystal structure (computed, ±0.05 eV per atom)

C2H10N2O5
Space group P2_12_12 (No. 18), 38 atoms in the conventional cell
Cell: a = 7.994 Å, b = 10.292 Å, c = 3.694 Å
H ×4; neighbours 1 N at 1.03 Å
H ×4; neighbours 1 N at 1.03 Å
H ×4; neighbours 1 N at 1.03 Å
H ×4; neighbours 1 N at 1.03 Å
H ×4; neighbours 1 O at 0.98 Å
C ×4; neighbours 2 O at 1.25 Å, 1 C at 1.56 Å
N ×4; neighbours 4 H at 1.03 Å
O ×4; neighbours 1 C at 1.25 Å
O ×4; neighbours 1 C at 1.26 Å
O ×2; neighbours 2 H at 0.98 Å
Volume 152.0 Å³ per formula unit, formation energy -16.44 eV per formula unit